Crystal structures of AlBiO3 (calculated, ±0.8 kcal/mol)

1) R3m, 55.4 Å³ per formula unit, relative energy 0.2 kcal/mol
   Al: 6 O at 1.85–1.98 Å
   Bi: 9 O at 2.22–2.74 Å
   O: 2 Al at 1.85–1.98 Å, 3 Bi at 2.22–2.74 Å

2) R3c, 55.0 Å³ per formula unit, relative energy 0.0 kcal/mol
   Al: 6 O at 1.86–1.97 Å
   Bi: 9 O at 2.25–2.90 Å
   O: 2 Al at 1.86–1.97 Å, 3 Bi at 2.25–2.90 Å

3) P2_1/c, 67.7 Å³ per formula unit, relative energy 7.6 kcal/mol
   Al: 5 O at 1.80–1.93 Å
   Bi: 6 O at 2.15–2.74 Å
   O: 2 Al at 1.80–1.93 Å, 2 Bi at 2.28–2.59 Å
   O: 2 Al at 1.85–1.92 Å, 2 Bi at 2.15–2.74 Å
   O: 1 Al at 1.81 Å, 2 Bi at 2.15–2.37 Å